## T2Au2Sn, T = Dy, Ho, Er and Tm, space group P4_2/mnm (No. 136) (computed, ±1.2 kcal/mol per atom)

compound  a (Å)  c (Å)  volume per formula unit (Å³)  T–Au distance (Å)  formation energy (kcal/mol)
Dy2Au2Sn  7.780  7.440  112.6                         2.89               -101
Ho2Au2Sn  7.761  7.391  111.3                         2.88               -101
Er2Au2Sn  7.742  7.360  110.3                         2.87               -101
Tm2Au2Sn  7.730  7.322  109.4                         2.86               -101

---

## M2Co3Ga9, M = Tb, Dy, Ho, Er and Tm, space group Cmcm (No. 63) (±0.05 eV per atom)

| compound | a (Å) | b (Å) | c (Å) | volume per formula unit (Å³) | formation energy from the elements (eV per formula unit) |
| --- | --- | --- | --- | --- | --- |
| Tb2Co3Ga9 | 12.648 | 7.345 | 9.369 | 217.6 | -7.84 |
| Dy2Co3Ga9 | 12.633 | 7.333 | 9.347 | 216.5 | -7.86 |
| Ho2Co3Ga9 | 12.620 | 7.323 | 9.329 | 215.5 | -7.86 |
| Er2Co3Ga9 | 12.601 | 7.311 | 9.313 | 214.5 | -7.79 |
| Tm2Co3Ga9 | 12.591 | 7.302 | 9.297 | 213.7 | -7.67 |

---

## E2Co3Si5, E = Tb, Dy, Ho, Er, Tm and Lu, space group C2/c (No. 15) (±1.2 kcal/mol per atom)

compound   a (Å)   b (Å)   c (Å)  β (°)  volume per formula unit (Å³)  energy of formation (kcal/mol)
Tb2Co3Si5  10.747  11.399  5.477  118.6  147.2                         -174
Dy2Co3Si5  10.715  11.379  5.462  118.6  146.2                         -175
Ho2Co3Si5  10.686  11.364  5.447  118.5  145.3                         -175
Er2Co3Si5  10.656  11.345  5.434  118.5  144.4                         -174
Tm2Co3Si5  10.633  11.333  5.420  118.4  143.6                         -172
Lu2Co3Si5  10.593  11.291  5.402  118.3  142.2                         -170

---

## L2CoIn8, L = Pr, Nd, Tb, Dy and Tm, space group P4/mmm (No. 123) (±5 kJ/mol per atom)

- Pr2CoIn8: a 4.589 Å, c 12.119 Å, L–In distance 3.24 Å, formation energy -505 kJ/mol
- Nd2CoIn8: a 4.577 Å, c 12.085 Å, L–In distance 3.23 Å, formation energy -502 kJ/mol
- Tb2CoIn8: a 4.531 Å, c 11.933 Å, L–In distance 3.19 Å, formation energy -465 kJ/mol
- Dy2CoIn8: a 4.524 Å, c 11.913 Å, L–In distance 3.18 Å, formation energy -461 kJ/mol
- Tm2CoIn8: a 4.509 Å, c 11.864 Å, L–In distance 3.16 Å, formation energy -425 kJ/mol